Relaxed crystal structure (computed, from a machine-learned potential, ±0.05 eV/atom)

### K3H3BP3O12
Space group C2/c (No. 15), 176 atoms in the conventional cell
Cell: a = 25.074 Å, b = 7.318 Å, c = 14.180 Å, β = 120.78 °
K ×8; neighbours 10 O at 2.68–3.49 Å
K ×8; neighbours 9 O at 2.65–3.36 Å
K ×8; neighbours 7 O at 2.69–3.08 Å
B ×8; neighbours 4 O at 1.45–1.47 Å
P ×8; neighbours 4 O at 1.48–1.57 Å
P ×8; neighbours 4 O at 1.49–1.58 Å
P ×8; neighbours 4 O at 1.50–1.59 Å
H ×8; neighbours 1 O at 1.00 Å
H ×8; neighbours 1 O at 1.02 Å
H ×8; neighbours 1 O at 1.00 Å
O ×8; neighbours 1 H at 1.00 Å, 1 P at 1.59 Å, 2 K at 2.73–2.85 Å
O ×8; neighbours 1 P at 1.49 Å, 3 K at 2.65–2.76 Å
O ×8; neighbours 1 H at 1.02 Å, 1 P at 1.57 Å, 3 K at 2.84–3.41 Å
O ×8; neighbours 1 P at 1.48 Å, 3 K at 2.68–2.85 Å
O ×8; neighbours 1 H at 1.00 Å, 1 P at 1.57 Å, 2 K at 2.97–3.18 Å
O ×8; neighbours 1 P at 1.50 Å, 2 K at 2.69–3.09 Å
O ×8; neighbours 1 B at 1.47 Å, 1 P at 1.55 Å, 1 K at 2.87 Å
O ×8; neighbours 1 B at 1.46 Å, 1 P at 1.54 Å, 1 K at 2.72 Å
O ×8; neighbours 1 B at 1.46 Å, 1 P at 1.58 Å, 2 K at 3.08–3.46 Å
O ×8; neighbours 1 B at 1.45 Å, 1 P at 1.57 Å, 2 K at 2.81–3.49 Å
O ×8; neighbours 1 P at 1.50 Å, 2 K at 2.69–2.88 Å
O ×8; neighbours 1 P at 1.52 Å, 3 K at 2.83–3.16 Å
Volume 279.4 Å³ per formula unit, formation energy -2.314 eV/atom